## Relaxed crystal structures (computed, from a machine-learned potential, ±5 kJ/mol per atom)

### LaPtSb
Space group Pmma (No. 51), 6 atoms in the conventional cell
Cell: a = 4.943 Å, b = 3.976 Å, c = 7.746 Å
La ×2 at 0.2500 0.5000 0.7824
Sb ×2 at 0.2500 0.0000 0.4063
Pt ×2 at 0.7500 0.0000 0.9294
Volume 76.1 Å³ per formula unit, formation energy -271 kJ/mol

### La8Pt17Sb14
Space group I4cm (No. 108), 156 atoms in the conventional cell
Cell: a = 12.563 Å, c = 21.351 Å
La ×8 at 0.2503 0.2497 0.8208
La ×4 at 0.0000 0.0000 0.8249
La ×4 at 0.5000 0.0000 0.8285
La ×16 at 0.0142 0.7526 0.5764
Sb ×16 at 0.2556 0.9913 0.7626
Sb ×16 at 0.1451 0.8724 0.9475
Sb ×4 at 0.0000 0.0000 0.6245
Sb ×8 at 0.5980 0.9020 0.9610
Sb ×4 at 0.5000 0.0000 0.5948
Sb ×8 at 0.2248 0.2752 0.6435
Pt ×16 at 0.0151 0.7477 0.8820
Pt ×8 at 0.0855 0.4145 0.6949
Pt ×8 at 0.1197 0.3803 0.9583
Pt ×8 at 0.2347 0.2653 0.5226
Pt ×16 at 0.1128 0.8741 0.6995
Pt ×8 at 0.6413 0.8587 0.6978
Pt ×4 at 0.5000 0.5000 0.5001
Volume 842.4 Å³ per formula unit, formation energy -3603 kJ/mol